## Relaxed crystal structures (calculated, from a machine-learned potential, ±0.05 eV per atom)

### Pm2HgGe
Space group Fm-3m (No. 225), 16 atoms in the conventional cell
Cell: a = 7.337 Å
Pm ×8 at 0.7500 0.7500 0.2500
Hg ×4 at 0.0000 0.0000 0.0000
Ge ×4 at 0.5000 0.5000 0.5000
Volume 98.8 Å³ per formula unit, formation energy -2.81 eV per formula unit

### Sr2HgGe
Space group Fm-3m (No. 225), 16 atoms in the conventional cell
Cell: a = 7.744 Å
Sr ×8 at 0.2500 0.7500 0.2500
Hg ×4 at 0.0000 0.5000 0.0000
Ge ×4 at 0.0000 0.0000 0.0000
Volume 116.1 Å³ per formula unit, formation energy -2.44 eV per formula unit

---

## Relaxed crystal structures (±1.2 kcal/mol per atom)

Sr2HgGe
Space group Fm-3m (No. 225), 16 atoms in the conventional cell
Cell: a = 7.738 Å
Sr ×8; neighbours 4 Ge at 3.35 Å, 4 Hg at 3.35 Å, 6 Sr at 3.87 Å
Hg ×4; neighbours 8 Sr at 3.35 Å
Ge ×4; neighbours 8 Sr at 3.35 Å
Volume 115.8 Å³ per formula unit, formation energy -56 kcal/mol
Same arrangement of atoms: LiPm2Rh, Pm2CuAu, BeRu2Si, LiTm2Au

Ho14Ge23
Space group C222_1 (No. 20), 148 atoms in the conventional cell
Cell: a = 5.677 Å, b = 13.621 Å, c = 39.754 Å
Ge ×4; neighbours 2 Ge at 2.56 Å, 6 Ho at 2.92–3.25 Å
Ge ×8; neighbours 2 Ge at 2.54–2.61 Å, 6 Ho at 2.91–3.42 Å
Ge ×8; neighbours 2 Ge at 2.55 Å, 6 Ho at 2.92–3.26 Å
Ge ×8; neighbours 2 Ge at 2.55–2.63 Å, 6 Ho at 2.89–3.49 Å
Ge ×8; neighbours 2 Ge at 2.54–2.60 Å, 6 Ho at 2.92–3.22 Å
Ge ×8; neighbours 3 Ge at 2.54–2.61 Å, 6 Ho at 2.95–3.13 Å
Ge ×8; neighbours 3 Ge at 2.54–2.63 Å, 6 Ho at 2.97–3.12 Å
Ge ×8; neighbours 2 Ge at 2.54–2.61 Å, 6 Ho at 2.91–3.44 Å
Ge ×8; neighbours 2 Ge at 2.54–2.60 Å, 6 Ho at 2.91–3.40 Å
Ge ×8; neighbours 2 Ge at 2.53–2.60 Å, 6 Ho at 2.93–3.18 Å
Ge ×8; neighbours 3 Ge at 2.54–2.61 Å, 6 Ho at 2.96–3.12 Å
Ge ×8; neighbours 3 Ge at 2.53–2.60 Å, 6 Ho at 2.93–3.13 Å
Ho ×4; neighbours 10 Ge at 2.89–3.18 Å, 8 Ho at 3.81–4.14 Å
Ho ×4; neighbours 10 Ge at 2.92–3.44 Å, 8 Ho at 3.89–4.09 Å
Ho ×8; neighbours 10 Ge at 2.91–3.42 Å, 8 Ho at 3.88–4.10 Å
Ho ×8; neighbours 10 Ge at 2.92–3.49 Å, 8 Ho at 3.88–4.12 Å
Ho ×8; neighbours 10 Ge at 2.92–3.47 Å, 8 Ho at 3.81–4.14 Å
Ho ×8; neighbours 10 Ge at 2.91–3.42 Å, 8 Ho at 3.88–4.11 Å
Ho ×8; neighbours 10 Ge at 2.89–3.40 Å, 8 Ho at 3.88–4.11 Å
Ho ×8; neighbours 9 Ge at 2.93–3.36 Å, 8 Ho at 3.88–4.09 Å
Volume 768.6 Å³ per formula unit, formation energy -677 kcal/mol